Relaxed crystal structure (computed, ±0.03 eV per atom)

### KC4O2F2
Space group P2/c (No. 13), 36 atoms in the conventional cell
Cell: a = 7.083 Å, b = 10.710 Å, c = 7.028 Å, β = 111.72 °
K ×4; neighbours 6 O at 2.67–2.88 Å, 1 F at 2.81 Å
C ×4; neighbours 3 C at 1.38–1.52 Å
C ×4; neighbours 1 F at 1.33 Å, 2 C at 1.38 Å
C ×4; neighbours 1 F at 1.33 Å, 2 C at 1.38 Å
C ×4; neighbours 2 O at 1.25 Å, 1 C at 1.52 Å
O ×4; neighbours 1 C at 1.25 Å, 3 K at 2.67–2.82 Å
O ×4; neighbours 1 C at 1.25 Å, 3 K at 2.71–2.88 Å
F ×4; neighbours 1 C at 1.33 Å
F ×4; neighbours 1 C at 1.33 Å, 1 K at 2.81 Å
Volume 123.8 Å³ per formula unit, formation energy -10.30 eV per formula unit